Relaxed crystal structures (calculated, ±3 kJ/mol per atom)

Hg2Mn2SF6
Space group Fd-3m (No. 227), 88 atoms in the conventional cell, origin choice 2
Cell: a = 10.925 Å
Mn ×16 at 0.2500 0.7500 0.5000; neighbours 6 F at 2.10 Å
Hg ×16 at 0.2500 0.7500 0.0000; neighbours 2 S at 2.37 Å
S ×8 at 0.3750 0.8750 0.8750; neighbours 4 Hg at 2.37 Å
F ×48 at 0.8750 0.0766 0.8750; neighbours 2 Mn at 2.10 Å
Volume 163.0 Å³ per formula unit, formation energy -2289 kJ/mol

Na2HgMoF6
Space group P-1 (No. 2), 10 atoms in the conventional cell
Cell: a = 6.132 Å, b = 6.218 Å, c = 6.303 Å, α = 60.72 °, β = 89.20 °, γ = 62.67 °
Na ×2 at 0.6280 0.5469 0.2392; neighbours 5 F at 2.21–2.54 Å
Hg ×1 at 0.5000 0.0000 0.5000
Mo ×1 at 0.0000 0.0000 0.0000; neighbours 6 F at 1.92–1.99 Å
F ×2 at 0.7550 0.2739 0.6565; neighbours 1 Mo at 1.99 Å, 2 Na at 2.21–2.34 Å
F ×2 at 0.2362 0.7258 0.9246; neighbours 1 Mo at 1.93 Å, 2 Na at 2.24–2.54 Å
F ×2 at 0.1926 0.1891 0.9019; neighbours 1 Mo at 1.92 Å, 1 Na at 2.21 Å
Volume 179.2 Å³ per formula unit, formation energy -2348 kJ/mol

Rb2HgMoF6
Space group I4/mmm (No. 139), 20 atoms in the conventional cell
Cell: a = 6.726 Å, c = 9.686 Å
Rb ×4 at 0.0000 0.5000 0.7500; neighbours 12 F at 3.39–3.42 Å
Hg ×2 at 0.5000 0.5000 0.0000
Mo ×2 at 0.5000 0.5000 0.5000; neighbours 6 F at 1.93–1.99 Å
F ×8 at 0.7025 0.2975 0.5000; neighbours 1 Mo at 1.93 Å, 4 Rb at 3.42 Å
F ×4 at 0.5000 0.5000 0.7050; neighbours 1 Mo at 1.99 Å, 4 Rb at 3.39 Å
Volume 219.1 Å³ per formula unit, formation energy -2313 kJ/mol

Na2HgScF6
Space group Fm-3m (No. 225), 40 atoms in the conventional cell
Cell: a = 8.862 Å
Na ×8 at 0.2500 0.2500 0.7500
Sc ×4 at 0.5000 0.0000 0.0000; neighbours 6 F at 2.00 Å
Hg ×4 at 0.5000 0.0000 0.5000; neighbours 6 F at 2.43 Å
F ×24 at 0.0000 0.0000 0.7253; neighbours 1 Sc at 2.00 Å, 1 Hg at 2.43 Å
Volume 174.0 Å³ per formula unit, formation energy -2683 kJ/mol

Na2HgTaF6
Space group P1 (No. 1), 10 atoms in the conventional cell
Cell: a = 5.730 Å, b = 5.895 Å, c = 6.943 Å, α = 75.41 °, β = 80.47 °, γ = 71.03 °
Na ×1 at 0.7306 0.6257 0.8859; neighbours 5 F at 2.19–2.33 Å
Na ×1 at 0.2688 0.3737 0.1140; neighbours 5 F at 2.19–2.33 Å
Ta ×1 at 0.9996 0.9997 0.0002; neighbours 6 F at 1.93–2.01 Å
Hg ×1 at 0.5031 0.5033 0.4986
F ×1 at 0.9164 0.6877 0.1351; neighbours 1 Ta at 2.01 Å, 2 Na at 2.27–2.33 Å
F ×1 at 0.8679 0.9609 0.7764; neighbours 1 Ta at 1.93 Å, 1 Na at 2.27 Å
F ×1 at 0.0830 0.3116 0.8652; neighbours 1 Ta at 2.01 Å, 2 Na at 2.27–2.33 Å
F ×1 at 0.6708 0.2491 0.0444; neighbours 1 Ta at 2.01 Å, 2 Na at 2.19–2.32 Å
F ×1 at 0.3285 0.7501 0.9563; neighbours 1 Ta at 2.01 Å, 2 Na at 2.19–2.32 Å
F ×1 at 0.1314 0.0383 0.2239; neighbours 1 Ta at 1.93 Å, 1 Na at 2.27 Å
Volume 213.7 Å³ per formula unit, formation energy -2614 kJ/mol

Na2HgTiF6
Space group Fm-3m (No. 225), 40 atoms in the conventional cell
Cell: a = 9.288 Å
Na ×8 at 0.7500 0.2500 0.7500
Ti ×4 at 0.0000 0.0000 0.0000; neighbours 6 F at 1.86 Å
Hg ×4 at 0.5000 0.0000 0.0000
F ×24 at 0.5000 0.0000 0.6999; neighbours 1 Ti at 1.86 Å
Volume 200.3 Å³ per formula unit, formation energy -2588 kJ/mol

Hg2NbF6
Space group P-1 (No. 2), 18 atoms in the conventional cell
Cell: a = 7.211 Å, b = 7.476 Å, c = 8.029 Å, α = 62.90 °, β = 63.70 °, γ = 89.75 °
Nb ×2 at 0.3587 0.1297 0.7480; neighbours 6 F at 1.87–1.94 Å
Hg ×2 at 0.6779 0.5917 0.8228; neighbours 2 Hg at 2.56–2.62 Å
Hg ×2 at 0.9374 0.2285 0.5129; neighbours 1 F at 2.57 Å, 1 Hg at 2.62 Å
F ×2 at 0.5712 0.3106 0.7223; neighbours 1 Nb at 1.92 Å
F ×2 at 0.5731 0.9722 0.7187; neighbours 1 Nb at 1.94 Å, 1 Hg at 2.57 Å
F ×2 at 0.2399 0.9798 0.0507; neighbours 1 Nb at 1.89 Å
F ×2 at 0.5088 0.7212 0.5555; neighbours 1 Nb at 1.89 Å
F ×2 at 0.1752 0.3055 0.7634; neighbours 1 Nb at 1.87 Å
F ×2 at 0.1801 0.9386 0.7599; neighbours 1 Nb at 1.87 Å
Volume 167.3 Å³ per formula unit, formation energy -2089 kJ/mol

Rb2HgNbF6
Space group P-1 (No. 2), 10 atoms in the conventional cell
Cell: a = 6.387 Å, b = 6.555 Å, c = 6.849 Å, α = 91.42 °, β = 114.72 °, γ = 115.51 °
Rb ×2 at 0.4950 0.2216 0.7561; neighbours 6 F at 2.74–3.01 Å
Nb ×1 at 0.0000 0.0000 0.0000; neighbours 6 F at 1.93–2.00 Å
Hg ×1 at 0.0000 0.5000 0.5000
F ×2 at 0.2472 0.3100 0.0144; neighbours 1 Nb at 1.93 Å, 2 Rb at 2.80–3.01 Å
F ×2 at 0.2539 0.0292 0.3100; neighbours 1 Nb at 2.00 Å, 2 Rb at 2.74–2.88 Å
F ×2 at 0.8204 0.1205 0.1104; neighbours 1 Nb at 2.00 Å, 2 Rb at 2.77 Å
Volume 227.6 Å³ per formula unit, formation energy -2681 kJ/mol